# Crystal structures (calculated, ±3 kJ/mol per atom)

Cs2SnAs2Se9
Space group P2_1 (No. 4), 28 atoms in the conventional cell
Cell: a = 7.084 Å, b = 17.363 Å, c = 7.727 Å, β = 117.02 °
Cs ×2 at 0.6922 0.0645 0.7550
Cs ×2 at 0.0725 0.7940 0.5123
Sn ×2 at 0.6755 0.6674 0.8876
As ×2 at 0.1846 0.3600 0.0508
As ×2 at 0.3692 0.9475 0.1637
Se ×2 at 0.7171 0.1183 0.2104
Se ×2 at 0.0398 0.7536 0.0079
Se ×2 at 0.1848 0.1042 0.7582
Se ×2 at 0.4389 0.2955 0.9841
Se ×2 at 0.6171 0.8571 0.5915
Se ×2 at 0.7311 0.9930 0.3297
Se ×2 at 0.4108 0.2253 0.4665
Se ×2 at 0.1965 0.0461 0.2409
Se ×2 at 0.7345 0.4726 0.1762
Volume 423.4 Å³ per formula unit, formation energy -729 kJ/mol

Tl5Ag3P4S12
Space group C2/c (No. 15), 96 atoms in the conventional cell
Cell: a = 25.692 Å, b = 7.340 Å, c = 12.862 Å, β = 109.98 °
Tl ×8 at 0.3419 0.8946 0.3844
Tl ×8 at 0.1607 0.8732 0.2695
Tl ×4 at 0.5000 0.0063 0.2500
Ag ×4 at 0.5000 0.5184 0.2500
Ag ×8 at 0.3830 0.6581 0.0353
P ×8 at 0.2607 0.8412 0.0747
P ×8 at 0.4852 0.6467 0.4928
S ×8 at 0.2539 0.6824 0.1989
S ×8 at 0.4376 0.6850 0.3323
S ×8 at 0.2960 0.5432 0.4704
S ×8 at 0.3393 0.9322 0.1109
S ×8 at 0.0631 0.8290 0.4107
S ×8 at 0.4474 0.1919 0.4512
Volume 569.9 Å³ per formula unit, formation energy -884 kJ/mol